## Relaxed crystal structure (calculated, from a machine-learned potential, ±5 kJ/mol per atom)

### LiHg3
Space group Fm-3m (No. 225), 16 atoms in the conventional cell
Cell: a = 6.821 Å
Li ×4 at 0.0000 0.0000 0.0000
Hg ×8 at 0.2500 0.7500 0.7500
Hg ×4 at 0.5000 0.0000 0.0000
Volume 79.3 Å³ per formula unit, formation energy -92 kJ/mol